# Relaxed crystal structures (computed, ±0.05 eV/atom)

### AgSrO2
Space group Pmma (No. 51), 8 atoms in the conventional cell
Cell: a = 8.351 Å, b = 4.176 Å, c = 3.337 Å
Sr ×2 at 0.2500 0.0000 0.4988; neighbours 8 O at 2.67 Å
Ag ×2 at 0.5000 0.5000 0.0000; neighbours 4 O at 2.09 Å
O ×2 at 0.7500 0.5000 0.0034; neighbours 2 Ag at 2.09 Å, 4 Sr at 2.67 Å
O ×2 at 0.5000 0.0000 0.0000; neighbours 2 Ag at 2.09 Å, 4 Sr at 2.67 Å
Volume 58.2 Å³ per formula unit, formation energy −1.644 eV/atom

### Cs6NiSi2O8
Space group P-1 (No. 2), 17 atoms in the conventional cell
Cell: a = 6.788 Å, b = 7.033 Å, c = 7.961 Å, α = 86.65 °, β = 87.68 °, γ = 69.73 °
Cs ×2 at 0.2015 0.7023 0.0152; neighbours 6 O at 2.98–3.15 Å
Cs ×2 at 0.7222 0.2072 0.4685; neighbours 8 O at 3.01–3.96 Å
Cs ×2 at 0.6563 0.8306 0.1672; neighbours 6 O at 2.86–3.31 Å
Si ×2 at 0.7835 0.7404 0.7226; neighbours 4 O at 1.62–1.67 Å
Ni ×1 at 0.0000 0.5000 0.5000; neighbours 4 O at 1.90 Å
O ×2 at 0.0007 0.4661 0.2645; neighbours 1 Si at 1.67 Å, 1 Ni at 1.90 Å, 4 Cs at 2.90–3.36 Å
O ×2 at 0.7690 0.7481 0.5135; neighbours 1 Si at 1.67 Å, 1 Ni at 1.90 Å, 5 Cs at 2.86–3.96 Å
O ×2 at 0.4191 0.2942 0.1843; neighbours 1 Si at 1.62 Å, 5 Cs at 2.98–3.10 Å
O ×2 at 0.8236 0.9372 0.7895; neighbours 1 Si at 1.62 Å, 6 Cs at 3.00–3.51 Å
Volume 355.8 Å³ per formula unit, formation energy −2.294 eV/atom

### Cs2NpBr6
Space group I4/mmm (No. 139), 18 atoms in the conventional cell
Cell: a = 7.743 Å, c = 10.915 Å
Cs ×4 at 0.0000 0.5000 0.2500; neighbours 12 Br at 3.87 Å
Np ×2 at 0.0000 0.0000 0.0000; neighbours 6 Br at 2.74 Å
Br ×8 at 0.2493 0.2493 0.5000; neighbours 1 Np at 2.75 Å, 4 Cs at 3.87 Å
Br ×4 at 0.5000 0.5000 0.7514; neighbours 1 Np at 2.74 Å, 4 Cs at 3.87 Å
Volume 327.2 Å³ per formula unit, formation energy −1.929 eV/atom
Same arrangement of atoms: K2RuBr6, Tl2MoCl6, Rb2UBr6, K2MoCl6

### Rb2CuTaI6
Space group Fm-3m (No. 225), 40 atoms in the conventional cell
Cell: a = 11.328 Å
Rb ×8 at 0.7500 0.2500 0.7500; neighbours 12 I at 4.00 Å
Ta ×4 at 0.0000 0.0000 0.0000; neighbours 6 I at 2.82 Å
Cu ×4 at 0.0000 0.0000 0.5000; neighbours 6 I at 2.84 Å
I ×24 at 0.7508 0.0000 0.0000; neighbours 1 Ta at 2.82 Å, 1 Cu at 2.84 Å, 4 Rb at 4.00 Å
Volume 363.4 Å³ per formula unit, formation energy −0.803 eV/atom
Same arrangement of atoms: Rb2KEuCl6, Rb2LiYCl6, K2NaMoBr6, Rb2HgAlBr6

### Mn10FeN9
Space group P2_1/c (No. 14), 80 atoms in the conventional cell
Cell: a = 6.811 Å, b = 7.291 Å, c = 17.265 Å, β = 94.34 °
Mn ×4 at 0.0567 0.8451 0.6038; neighbours 4 N at 1.88–1.99 Å, 4 Mn at 2.67–2.78 Å
Mn ×4 at 0.0560 0.1221 0.0662; neighbours 5 N at 1.93–2.12 Å, 1 Mn at 2.70 Å
Mn ×4 at 0.3165 0.7955 0.2208; neighbours 5 N at 2.03–2.62 Å, 2 Mn at 2.73–2.78 Å
Mn ×4 at 0.2674 0.3841 0.1736; neighbours 4 N at 1.86–1.97 Å, 3 Mn at 2.56–2.67 Å, 1 Fe at 2.71 Å
Mn ×4 at 0.2402 0.3665 0.3511; neighbours 5 N at 1.99–2.09 Å, 4 Mn at 2.59–2.70 Å
Mn ×4 at 0.4843 0.1007 0.3833; neighbours 3 N at 1.87–1.92 Å, 2 Fe at 2.46–2.73 Å, 5 Mn at 2.55–2.73 Å
Mn ×4 at 0.4903 0.1206 0.1365; neighbours 5 N at 1.97–2.40 Å, 2 Mn at 2.56–2.61 Å
Mn ×4 at 0.7998 0.3738 0.1140; neighbours 4 N at 1.95–2.07 Å, 3 Mn at 2.55–2.71 Å
Mn ×4 at 0.0145 0.0652 0.2388; neighbours 4 N at 1.94–2.08 Å, 1 Mn at 2.67 Å
Mn ×4 at 0.3430 0.8425 0.0169; neighbours 3 N at 1.90–2.01 Å, 1 Mn at 2.67 Å
Fe ×4 at 0.3092 0.4263 0.0196; neighbours 2 N at 1.90–1.94 Å, 3 Mn at 2.46–2.73 Å
N ×4 at 0.0853 0.3964 0.0818; neighbours 4 Mn at 1.94–2.07 Å, 1 Fe at 1.94 Å
N ×4 at 0.9808 0.2945 0.2991; neighbours 5 Mn at 1.99–2.08 Å
N ×4 at 0.2284 0.1341 0.4151; neighbours 4 Mn at 1.88–2.03 Å, 1 Fe at 1.90 Å
N ×4 at 0.0777 0.8653 0.0418; neighbours 4 Mn at 1.88–2.01 Å
N ×4 at 0.2215 0.1264 0.1715; neighbours 5 Mn at 1.90–2.62 Å
N ×4 at 0.5562 0.3760 0.1740; neighbours 5 Mn at 1.92–2.04 Å
N ×4 at 0.5325 0.3519 0.3741; neighbours 5 Mn at 1.87–2.04 Å
N ×4 at 0.7540 0.1161 0.0892; neighbours 5 Mn at 1.92–2.12 Å
N ×4 at 0.7296 0.0318 0.2387; neighbours 5 Mn at 1.86–2.40 Å
Volume 213.7 Å³ per formula unit, formation energy −0.097 eV/atom

### CeCr2O10
Space group P2_1/m (No. 11), 26 atoms in the conventional cell
Cell: a = 5.787 Å, b = 10.619 Å, c = 6.079 Å, β = 93.12 °
Ce ×2 at 0.7672 0.2500 0.9701; neighbours 8 O at 2.25–2.64 Å
Cr ×4 at 0.2502 0.4507 0.7187; neighbours 4 O at 1.58–1.68 Å
O ×4 at 0.9724 0.6159 0.1601; neighbours 1 Cr at 1.67 Å, 1 Ce at 2.25 Å
O ×4 at 0.7520 0.1068 0.2407; neighbours 1 Cr at 1.68 Å, 1 Ce at 2.25 Å
O ×4 at 0.7701 0.5766 0.5379; neighbours 1 Cr at 1.58 Å
O ×4 at 0.5036 0.6122 0.1738; neighbours 1 Cr at 1.67 Å, 1 Ce at 2.28 Å
O ×2 at 0.6474 0.2500 0.5650; neighbours 1 Ce at 2.52 Å
O ×2 at 0.8104 0.7500 0.8440; neighbours 1 Ce at 2.64 Å
Volume 186.5 Å³ per formula unit, formation energy −1.422 eV/atom

### Na4Cr13Se23
Space group Cm (No. 8), 80 atoms in the conventional cell
Cell: a = 24.972 Å, b = 3.639 Å, c = 18.345 Å, β = 91.02 °
Na ×2 at 0.0012 0.5000 0.2780; neighbours 6 Se at 2.82–3.08 Å
Na ×2 at 0.0032 0.5000 0.6389; neighbours 7 Se at 2.84–3.72 Å
Na ×2 at 0.4957 0.5000 0.8376; neighbours 6 Se at 2.94–3.02 Å
Na ×2 at 0.4795 0.0000 0.0375; neighbours 5 Se at 2.95–3.16 Å
Cr ×2 at 0.2493 0.0000 0.0776; neighbours 6 Se at 2.46–2.60 Å
Cr ×2 at 0.1253 0.0000 0.0869; neighbours 6 Se at 2.48–2.57 Å
Cr ×2 at 0.3658 0.5000 0.2321; neighbours 6 Se at 2.49–2.59 Å
Cr ×2 at 0.1405 0.5000 0.2444; neighbours 6 Se at 2.48–2.54 Å
Cr ×2 at 0.3766 0.0000 0.4035; neighbours 6 Se at 2.46–2.63 Å
Cr ×2 at 0.2587 0.0000 0.4096; neighbours 6 Se at 2.52–2.54 Å
Cr ×2 at 0.1382 0.0000 0.4225; neighbours 6 Se at 2.45–2.65 Å
Cr ×2 at 0.3710 0.5000 0.5864; neighbours 6 Se at 2.50–2.57 Å
Cr ×2 at 0.1476 0.5000 0.5741; neighbours 6 Se at 2.50 Å
Cr ×2 at 0.3655 0.0000 0.7562; neighbours 6 Se at 2.47–2.75 Å
Cr ×2 at 0.1429 0.0000 0.7424; neighbours 6 Se at 2.47–2.56 Å
Cr ×2 at 0.3438 0.5000 0.9177; neighbours 5 Se at 2.40–2.52 Å
Cr ×2 at 0.1287 0.5000 0.9133; neighbours 6 Se at 2.49–2.58 Å
Se ×2 at 0.1833 0.5000 0.0290; neighbours 5 Cr at 2.50–2.60 Å
Se ×2 at 0.4173 0.0000 0.1731; neighbours 2 Cr at 2.49 Å, 2 Na at 2.82–2.95 Å
Se ×2 at 0.1949 0.0000 0.1903; neighbours 4 Cr at 2.49–2.55 Å
Se ×2 at 0.4266 0.5000 0.3461; neighbours 3 Cr at 2.46–2.56 Å, 2 Na at 2.90 Å
Se ×2 at 0.3120 0.5000 0.1100; neighbours 3 Cr at 2.47–2.59 Å
Se ×2 at 0.1990 0.5000 0.3592; neighbours 5 Cr at 2.52–2.65 Å
Se ×2 at 0.0731 0.5000 0.1433; neighbours 3 Cr at 2.48 Å, 2 Na at 3.01–3.08 Å
Se ×2 at 0.4253 0.0000 0.5241; neighbours 3 Cr at 2.50–2.55 Å, 1 Na at 2.84 Å
Se ×2 at 0.3118 0.0000 0.2944; neighbours 4 Cr at 2.52–2.55 Å
Se ×2 at 0.2060 0.0000 0.5259; neighbours 4 Cr at 2.50–2.53 Å
Se ×2 at 0.0886 0.0000 0.3052; neighbours 3 Cr at 2.46–2.51 Å, 2 Na at 2.88 Å
Se ×2 at 0.4254 0.5000 0.7051; neighbours 3 Cr at 2.55 Å, 3 Na at 2.94–2.97 Å
Se ×2 at 0.3169 0.5000 0.4657; neighbours 5 Cr at 2.54–2.63 Å
Se ×2 at 0.1991 0.5000 0.6930; neighbours 3 Cr at 2.48–2.51 Å
Se ×2 at 0.0825 0.5000 0.4692; neighbours 3 Cr at 2.45–2.50 Å, 1 Na at 3.72 Å
Se ×2 at 0.4111 0.0000 0.8935; neighbours 3 Cr at 2.52–2.75 Å, 3 Na at 2.98–3.12 Å
Se ×2 at 0.3150 0.0000 0.6393; neighbours 3 Cr at 2.47–2.50 Å
Se ×2 at 0.1866 0.0000 0.8658; neighbours 3 Cr at 2.49 Å
Se ×2 at 0.0915 0.0000 0.6262; neighbours 3 Cr at 2.47–2.50 Å, 2 Na at 2.87 Å
Se ×2 at 0.3049 0.5000 0.7972; neighbours 3 Cr at 2.40–2.49 Å
Se ×2 at 0.0813 0.5000 0.7917; neighbours 3 Cr at 2.51–2.56 Å, 3 Na at 2.94–3.39 Å
Se ×2 at 0.2845 0.0000 0.9532; neighbours 3 Cr at 2.44–2.46 Å
Se ×2 at 0.0694 0.0000 0.9699; neighbours 3 Cr at 2.54–2.58 Å, 3 Na at 3.02–3.16 Å
Volume 833.5 Å³ per formula unit, formation energy −0.755 eV/atom

### Na4Ca3SiGeS5O24
Space group P1 (No. 1), 114 atoms in the conventional cell
Cell: a = 8.680 Å, b = 8.723 Å, c = 22.905 Å, α = 90.74 °, β = 90.11 °, γ = 118.76 °
Na: neighbours 5 to 8 O at 2.17–3.03 Å
Ca: neighbours 6 to 7 O at 2.15–3.05 Å
Si: neighbours 4 O at 1.56–1.71 Å
Ge: neighbours 5 to 6 O at 1.74–2.02 Å
S: neighbours 4 O at 1.43–1.56 Å
O: neighbours 0 to 1 S at 1.43–1.56 Å, 0 to 3 Na at 2.17–3.03 Å, 0 to 2 Ca at 2.15–3.05 Å, 0 to 1 Si at 1.56–1.71 Å, 0 to 1 Ge at 1.74–2.02 Å
Volume 506.7 Å³ per formula unit, formation energy −2.243 eV/atom